# Relaxed crystal structures (computed, ±0.05 eV per atom)

### Al3Te3Br
Space group Pnma (No. 62), 28 atoms in the conventional cell
Cell: a = 10.907 Å, b = 4.058 Å, c = 19.201 Å
Al ×4 at 0.6740 0.2500 0.9913; neighbours 1 Al at 2.54 Å, 3 Te at 2.65–2.67 Å
Al ×4 at 0.5498 0.2500 0.1032; neighbours 1 Al at 2.54 Å, 3 Te at 2.66 Å
Al ×4 at 0.6539 0.2500 0.6356; neighbours 1 Br at 2.28 Å, 3 Te at 2.63 Å
Te ×4 at 0.7328 0.2500 0.1955; neighbours 3 Al at 2.64–2.67 Å
Te ×4 at 0.6671 0.2500 0.4988; neighbours 3 Al at 2.63–2.67 Å
Te ×4 at 0.5947 0.2500 0.8611; neighbours 3 Al at 2.65 Å
Br ×4 at 0.9532 0.2500 0.8314; neighbours 1 Al at 2.28 Å
Volume 212.4 Å³ per formula unit, formation energy -4.84 eV per formula unit

### Al2TiBr8
Space group Pnnm (No. 58), 22 atoms in the conventional cell
Cell: a = 6.260 Å, b = 13.091 Å, c = 8.180 Å
Ti ×2 at 0.0000 0.5000 0.0000; neighbours 6 Br at 2.70–2.72 Å
Al ×4 at 0.6030 0.6803 0.0000; neighbours 4 Br at 2.25–2.33 Å
Br ×4 at 0.2683 0.1761 0.5000; neighbours 1 Al at 2.32 Å, 1 Ti at 2.72 Å
Br ×8 at 0.7385 0.5884 0.7797; neighbours 1 Al at 2.33 Å, 1 Ti at 2.70 Å
Br ×4 at 0.7174 0.8434 0.0000; neighbours 1 Al at 2.25 Å
Volume 335.1 Å³ per formula unit, formation energy -14.52 eV per formula unit

### AlC
Space group P2 (No. 3), 60 atoms in the conventional cell
Cell: a = 7.984 Å, b = 29.940 Å, c = 8.064 Å, β = 90.67 °
Al ×1 at 0.0000 0.2987 0.5000; neighbours 7 Al at 2.66–2.88 Å
Al ×2 at 0.6668 0.3027 0.5024; neighbours 6 Al at 2.66–2.77 Å
Al ×1 at 0.0000 0.2999 0.0000; neighbours 7 Al at 2.67–2.88 Å
Al ×2 at 0.6649 0.2997 0.9991; neighbours 7 Al at 2.63–2.89 Å
Al ×2 at 0.8336 0.3446 0.2545; neighbours 10 Al at 2.66–2.98 Å
Al ×2 at 0.5008 0.3465 0.2524; neighbours 10 Al at 2.66–2.98 Å
Al ×2 at 0.1687 0.3513 0.2535; neighbours 10 Al at 2.66–2.91 Å
Al ×1 at 0.0000 0.3933 0.5000; neighbours 9 Al at 2.64–2.83 Å
Al ×2 at 0.6727 0.4069 0.4930; neighbours 9 Al at 2.64–2.98 Å
Al ×1 at 0.0000 0.3918 0.0000; neighbours 9 Al at 2.61–2.84 Å
Al ×2 at 0.6733 0.3932 0.0114; neighbours 11 Al at 2.61–2.98 Å
Al ×2 at 0.8986 0.4441 0.2392; neighbours 9 Al at 2.62–2.98 Å
Al ×2 at 0.4782 0.4382 0.2318; neighbours 9 Al at 2.62–2.96 Å
Al ×2 at 0.2171 0.4901 0.2655; neighbours 1 C at 2.09 Å, 6 Al at 2.60–2.90 Å
Al ×1 at 0.0000 0.4998 0.5000; neighbours 2 C at 2.16 Å, 6 Al at 2.60–2.80 Å
Al ×2 at 0.6762 0.4998 0.3948; neighbours 2 C at 2.01–2.27 Å, 6 Al at 2.71–2.89 Å
Al ×1 at 0.0000 0.5094 0.0000; neighbours 2 C at 2.23 Å, 6 Al at 2.73–2.87 Å
Al ×2 at 0.6700 0.4903 0.0456; neighbours 1 C at 2.04 Å, 8 Al at 2.66–2.96 Å
C ×2 at 0.5310 0.5546 0.4112; neighbours 3 C at 1.52–1.59 Å, 1 Al at 2.01 Å
C ×2 at 0.9324 0.5574 0.2003; neighbours 3 C at 1.51–1.56 Å, 1 Al at 2.23 Å
C ×2 at 0.3293 0.5566 0.0094; neighbours 3 C at 1.53–1.58 Å, 1 Al at 2.04 Å
C ×2 at 0.7316 0.5554 0.8118; neighbours 3 C at 1.53–1.59 Å, 1 Al at 2.09 Å
C ×2 at 0.1275 0.5542 0.6228; neighbours 3 C at 1.51–1.63 Å, 2 Al at 2.16–2.27 Å
C ×1 at 0.0000 0.5813 0.5000; neighbours 4 C at 1.53–1.63 Å
C ×2 at 0.4008 0.5804 0.3003; neighbours 4 C at 1.54–1.57 Å
C ×2 at 0.7994 0.5846 0.0982; neighbours 4 C at 1.53–1.58 Å
C ×2 at 0.7006 0.5822 0.3982; neighbours 4 C at 1.51–1.62 Å
C ×2 at 0.1008 0.5840 0.1988; neighbours 4 C at 1.52–1.59 Å
C ×1 at 0.5000 0.5825 0.0000; neighbours 4 C at 1.53–1.57 Å
C ×2 at 0.1207 0.6016 0.3750; neighbours 3 C at 1.34–1.53 Å
C ×2 at 0.5188 0.6021 0.1746; neighbours 3 C at 1.34–1.54 Å
C ×2 at 0.9192 0.6058 0.9727; neighbours 3 C at 1.36–1.54 Å
C ×2 at 0.3209 0.6032 0.7725; neighbours 3 C at 1.34–1.53 Å
C ×2 at 0.7197 0.6008 0.5716; neighbours 3 C at 1.34–1.55 Å
Volume 64.2 Å³ per formula unit, formation energy 1.10 eV per formula unit

### Al4C3
Space group Cm (No. 8), 14 atoms in the conventional cell
Cell: a = 9.747 Å, b = 3.106 Å, c = 5.526 Å, β = 112.70 °
Al ×2 at 0.4129 0.5000 0.2655; neighbours 5 C at 1.97–2.10 Å, 6 Al at 2.59–2.97 Å
Al ×2 at 0.3889 0.0000 0.7921; neighbours 4 C at 2.06–2.32 Å, 6 Al at 2.55–2.97 Å
Al ×2 at 0.1487 0.5000 0.2725; neighbours 5 C at 2.18 Å, 4 Al at 2.59–2.88 Å
Al ×2 at 0.1235 0.0000 0.7725; neighbours 3 C at 2.02–2.05 Å, 4 Al at 2.55–2.80 Å
C ×2 at 0.0121 0.0000 0.0148; neighbours 6 Al at 1.97–2.18 Å
C ×2 at 0.3180 0.0000 0.3793; neighbours 5 Al at 2.03–2.18 Å
C ×2 at 0.0223 0.5000 0.5242; neighbours 6 Al at 2.05–2.32 Å
Volume 77.2 Å³ per formula unit, formation energy 1.30 eV per formula unit

### Al4C3
Space group P1 (No. 1), 7 atoms in the conventional cell
Cell: a = 4.165 Å, b = 4.588 Å, c = 5.009 Å, α = 72.65 °, β = 87.69 °, γ = 64.67 °
Al ×1 at 0.4685 0.8743 0.0047; neighbours 4 C at 2.03–2.18 Å, 5 Al at 2.73–2.91 Å
Al ×1 at 0.0777 0.7978 0.6291; neighbours 2 C at 2.05 Å, 6 Al at 2.53–2.95 Å
Al ×1 at 0.1725 0.4361 0.2372; neighbours 4 C at 2.04–2.15 Å, 6 Al at 2.74–2.95 Å
Al ×1 at 0.7410 0.4212 0.6725; neighbours 2 C at 2.03–2.06 Å, 5 Al at 2.53–2.88 Å
C ×1 at 0.9131 0.9550 0.9762; neighbours 1 C at 1.57 Å, 5 Al at 2.03–2.18 Å
C ×1 at 0.6803 0.3864 0.2839; neighbours 1 C at 1.58 Å, 4 Al at 2.03–2.15 Å
C ×1 at 0.9971 0.0805 0.2133; neighbours 2 C at 1.57 Å, 3 Al at 2.05–2.16 Å
Volume 82.2 Å³ per formula unit, formation energy 2.98 eV per formula unit

### AlC3
Space group Imm2 (No. 44), 8 atoms in the conventional cell
Cell: a = 3.040 Å, b = 4.612 Å, c = 7.463 Å
Al ×2 at 0.5000 0.5000 0.4038; neighbours 4 C at 1.96–2.03 Å
C ×4 at 0.5000 0.8523 0.2561; neighbours 2 C at 1.36–1.45 Å, 1 Al at 1.96 Å
C ×2 at 0.0000 0.5000 0.5841; neighbours 2 C at 1.45 Å, 2 Al at 2.03 Å
Volume 52.3 Å³ per formula unit, formation energy 3.27 eV per formula unit

### Al4C3
Space group R-3m (No. 166), 21 atoms in the conventional cell
Cell: a = 3.330 Å, c = 24.918 Å
Al ×6 at 0.6667 0.3333 0.2034; neighbours 4 C at 1.95–2.16 Å, 6 Al at 2.65–2.96 Å
Al ×6 at 0.6667 0.3333 0.0399; neighbours 4 C at 1.91–2.16 Å, 6 Al at 2.76–2.96 Å
C ×6 at 0.6667 0.3333 0.1166; neighbours 5 Al at 1.91–2.16 Å
C ×3 at 0.0000 0.0000 0.0000; neighbours 6 Al at 2.16 Å
Volume 79.8 Å³ per formula unit, formation energy -1.93 eV per formula unit

### NaCa2Al4H8C4ClO20
Space group P4/nmm (No. 129), 80 atoms in the conventional cell, origin choice 2
Cell: a = 11.168 Å, c = 6.509 Å
Na ×2 at 0.2500 0.2500 0.0732; neighbours 4 O at 2.41 Å, 1 Cl at 2.92 Å
Ca ×4 at 0.0000 0.0000 0.0000; neighbours 10 O at 2.33–2.82 Å
Al ×8 at 0.5952 0.4048 0.5000; neighbours 6 O at 1.85–1.92 Å
H ×8 at 0.9426 0.2500 0.2631; neighbours 1 O at 0.97 Å
H ×8 at 0.3795 0.3795 0.4167; neighbours 1 O at 0.97 Å
C ×8 at 0.5123 0.2500 0.8438; neighbours 3 O at 1.27 Å
Cl ×2 at 0.2500 0.2500 0.5222; neighbours 1 Na at 2.92 Å
O ×8 at 0.9067 0.2500 0.3985; neighbours 1 H at 0.97 Å, 2 Al at 1.85 Å
O ×8 at 0.4397 0.4397 0.3881; neighbours 1 H at 0.97 Å, 2 Al at 1.92 Å, 1 Ca at 2.70 Å
O ×16 at 0.6497 0.4629 0.2416; neighbours 1 C at 1.28 Å, 1 Al at 1.90 Å, 1 Ca at 2.33 Å
O ×8 at 0.4640 0.2500 0.0204; neighbours 1 C at 1.27 Å, 1 Na at 2.41 Å, 2 Ca at 2.82 Å
Volume 405.9 Å³ per formula unit, formation energy -87.90 eV per formula unit